## Relaxed crystal structures (calculated, ±3 kJ/mol per atom)

C4TeF8
Space group Fd-3c (No. 228), 1248 atoms in the conventional cell, origin choice 2
Cell: a = 26.272 Å
Te ×96 at 0.0000 0.8864 0.6364
C ×192 at 0.0369 0.9568 0.6463
C ×192 at 0.0319 0.9979 0.6171
F ×192 at 0.9419 0.9267 0.6098
F ×192 at 0.0559 0.5405 0.1256
F ×192 at 0.0685 0.9600 0.6864
F ×192 at 0.0027 0.5006 0.0771
Volume 188.9 Å³ per formula unit, formation energy -1386 kJ/mol

Li3BeCPO7
Space group P2_1 (No. 4), 26 atoms in the conventional cell
Cell: a = 4.649 Å, b = 6.860 Å, c = 7.979 Å, β = 90.41 °
Li ×2 at 0.5573 0.5268 0.5398
Li ×2 at 0.8934 0.2420 0.3097
Li ×2 at 0.9387 0.4014 0.9414
Be ×2 at 0.5488 0.6869 0.2125
P ×2 at 0.4489 0.2711 0.1391
C ×2 at 0.0464 0.7107 0.3699
O ×2 at 0.9363 0.6305 0.4968
O ×2 at 0.3235 0.7460 0.3712
O ×2 at 0.5593 0.1038 0.2450
O ×2 at 0.5711 0.4546 0.2282
O ×2 at 0.8918 0.7618 0.2442
O ×2 at 0.1236 0.2718 0.1245
O ×2 at 0.5741 0.2669 0.9601
Volume 127.2 Å³ per formula unit, formation energy -3061 kJ/mol